## Crystal structures of NiCr2O4 (calculated, from a machine-learned potential, ±7 meV/atom)

a) Fd-3m, 71.4 Å³ per formula unit, relative energy 0 meV/atom; a = 8.297 Å; origin choice 2
   Cr (0.500, 0.750, 0.250): 6 O at 1.98 Å
   Ni (0.875, 0.875, 0.375): 4 O at 1.96 Å
   O (0.489, 0.761, 0.489): 1 Ni at 1.96 Å, 3 Cr at 1.98 Å

b) I4_1/amd, 71.4 Å³ per formula unit, relative energy 0 meV/atom; a = 5.874 Å, c = 8.279 Å; origin choice 2
   Cr (0.500, 0.500, 0.500): 6 O at 1.99 Å
   Ni (0.000, 0.750, 0.625): 4 O at 1.96 Å
   O (0.500, 0.023, 0.739): 1 Ni at 1.96 Å, 3 Cr at 1.99 Å

c) Fddd, 71.4 Å³ per formula unit, relative energy 0 meV/atom; a = 8.276 Å, b = 8.290 Å, c = 8.325 Å; origin choice 2
   Cr (0.500, 0.000, 0.000): 6 O at 1.98 Å
   Ni (0.375, 0.875, 0.375): 4 O at 1.96 Å
   O (0.511, 0.011, 0.238): 1 Ni at 1.96 Å, 3 Cr at 1.98 Å

* * *

## Crystal structures of NiCr5S8 (±2 kcal/mol)

a) P-1, 224.1 Å³ per formula unit, energy above the lowest 0.0 kcal/mol; a = 6.455 Å, b = 6.540 Å, c = 6.835 Å, α = 105.1 °, β = 105.5 °, γ = 116.3 °
   Cr (0.247, 0.721, 0.489): 6 S at 2.34–2.46 Å
   Cr (0.240, 0.722, 0.994): 6 S at 2.34–2.47 Å
   Cr (0.000, 0.000, 0.500): 6 S at 2.39–2.42 Å
   Ni (0.000, 0.000, 0.000): 6 S at 2.37–2.46 Å
   S (0.207, 0.447, 0.162): 3 Cr at 2.34–2.37 Å, 1 Ni at 2.37 Å
   S (0.205, 0.449, 0.665): 4 Cr at 2.35–2.39 Å
   S (0.711, 0.975, 0.669): 4 Cr at 2.41–2.46 Å, 1 Ni at 2.43 Å
   S (0.707, 0.977, 0.175): 4 Cr at 2.42–2.47 Å, 1 Ni at 2.46 Å
b) P2/m, 224.1 Å³ per formula unit, energy above the lowest 1.4 kcal/mol; a = 5.942 Å, b = 3.415 Å, c = 11.044 Å, β = 91.1 °
   Cr (0.482, 0.500, 0.258): 6 S at 2.36–2.44 Å
   Cr (0.983, 0.000, 0.764): 6 S at 2.33–2.50 Å
   Cr (0.000, 0.000, 0.500): 6 S at 2.39–2.42 Å
   Ni (0.500, 0.500, 0.000): 6 S at 2.38–2.44 Å
   S (0.327, 0.000, 0.378): 4 Cr at 2.36–2.40 Å
   S (0.828, 0.500, 0.880): 3 Cr at 2.33–2.36 Å, 1 Ni at 2.38 Å
   S (0.841, 0.500, 0.369): 5 Cr at 2.42–2.50 Å
   S (0.343, 0.000, 0.865): 3 Cr at 2.40–2.43 Å, 2 Ni at 2.44 Å

* * *

## Crystal structures of NiFe2O4 (±7 meV/atom)

1) P1, 72.1 Å³ per formula unit, relative energy 22 meV/atom; a = 5.881 Å, b = 5.881 Å, c = 24.283 Å, α = 96.8 °, β = 90.0 °, γ = 119.9 °
   Fe: 4 to 6 O at 1.87–2.07 Å
   Ni: 4 to 6 O at 1.92–2.09 Å
   O: 1 to 4 Fe at 1.87–2.07 Å, 0 to 3 Ni at 1.92–2.09 Å

2) Imma, 71.7 Å³ per formula unit, relative energy 0 meV/atom; a = 5.871 Å, b = 5.895 Å, c = 8.288 Å
   Fe: 4 to 6 O at 1.88–2.02 Å
   Ni: 6 O at 2.04 Å
   O: 2 to 3 Fe at 1.88–2.02 Å, 1 to 2 Ni at 2.04 Å

3) Fd-3m, 73.5 Å³ per formula unit, relative energy 89 meV/atom; a = 8.378 Å
   Fe: 6 O at 2.02 Å
   Ni: 4 O at 1.96 Å
   O: 1 Ni at 1.96 Å, 3 Fe at 2.02 Å

* * *

## Crystal structures of NiFe2P2O8 (±2 kcal/mol)

a) P2_1/c, 144.7 Å³ per formula unit, energy above the lowest 0.0 kcal/mol
   Fe: 6 O at 2.03–2.35 Å
   Ni: 6 O at 2.07–2.09 Å
   P: 4 O at 1.52–1.58 Å
   O: 1 P at 1.52–1.58 Å, 1 to 2 Fe at 2.03–2.35 Å, 0 to 1 Ni at 2.07–2.09 Å
b) P2_1, 143.8 Å³ per formula unit, energy above the lowest 4.4 kcal/mol
   Fe: 6 O at 2.02–2.35 Å
   Ni: 6 O at 2.01–2.20 Å
   P: 4 O at 1.52–1.58 Å
   O: 1 P at 1.52–1.58 Å, 0 to 2 Ni at 2.01–2.20 Å, 0 to 3 Fe at 2.02–2.35 Å